## Crystal structure (calculated, ±3 kJ/mol per atom)

BaGdInWO6
Space group F-43m (No. 216), 40 atoms in the conventional cell
Cell: a = 8.393 Å
Ba ×4; neighbours 12 O at 2.97 Å
Gd ×4; neighbours 6 O at 2.27 Å
In ×4; neighbours 12 O at 2.97 Å
W ×4; neighbours 6 O at 1.92 Å
O ×24; neighbours 1 W at 1.92 Å, 1 Gd at 2.27 Å, 2 Ba at 2.97 Å, 2 In at 2.97 Å
Volume 147.8 Å³ per formula unit, formation energy -2596 kJ/mol
Same arrangement of atoms: NaCaZrWO6, CaNdCrZrO6, SrCaPrSbO6, CaEuDyVO6